# Relaxed crystal structures (computed, ±1.2 kcal/mol per atom)

Ba2MgNb6N2O14
Space group Cm (No. 8), 50 atoms in the conventional cell
Cell: a = 20.740 Å, b = 3.963 Å, c = 8.999 Å, β = 101.43 °
Ba ×2 at 0.5369 0.5000 0.1684; neighbours 7 O at 2.69–3.50 Å
Ba ×2 at 0.8858 0.0000 0.8284; neighbours 8 O at 2.84–3.22 Å, 3 N at 2.93–3.51 Å
Mg ×2 at 0.5042 0.0000 0.5192; neighbours 4 O at 1.92–2.01 Å
Nb ×2 at 0.8694 0.5000 0.1390; neighbours 5 O at 1.90–2.24 Å, 1 N at 2.00 Å
Nb ×2 at 0.7738 0.0000 0.2319; neighbours 6 O at 1.77–2.33 Å
Nb ×2 at 0.8602 0.5000 0.4971; neighbours 6 O at 1.87–2.12 Å
Nb ×2 at 0.6546 0.0000 0.5119; neighbours 5 O at 1.83–2.35 Å, 1 N at 2.12 Å
Nb ×2 at 0.7372 0.5000 0.7720; neighbours 3 N at 1.86–2.06 Å, 3 O at 2.00–2.36 Å
Nb ×2 at 0.6325 0.0000 0.8745; neighbours 5 O at 1.80–2.13 Å, 1 N at 2.29 Å
N ×2 at 0.7132 0.0000 0.7331; neighbours 4 Nb at 2.06–2.29 Å, 1 Ba at 3.51 Å
N ×2 at 0.8037 0.5000 0.9438; neighbours 2 Nb at 1.86–2.00 Å, 2 Ba at 2.93 Å
O ×2 at 0.5768 0.0000 0.0050; neighbours 1 Nb at 1.80 Å, 2 Ba at 2.69 Å
O ×2 at 0.8664 0.0000 0.1447; neighbours 3 Nb at 1.98–2.22 Å, 2 Ba at 2.95–3.50 Å
O ×2 at 0.7131 0.0000 0.0632; neighbours 2 Nb at 1.77–2.13 Å
O ×2 at 0.7934 0.5000 0.2852; neighbours 4 Nb at 2.06–2.24 Å
O ×2 at 0.9262 0.5000 0.3548; neighbours 1 Mg at 1.96 Å, 2 Nb at 2.05 Å
O ×2 at 0.7073 0.0000 0.3715; neighbours 2 Nb at 1.83–2.04 Å
O ×2 at 0.8475 0.0000 0.4635; neighbours 3 Nb at 2.01–2.33 Å, 1 Ba at 3.22 Å
O ×2 at 0.5680 0.0000 0.3820; neighbours 1 Nb at 1.94 Å, 1 Mg at 1.98 Å, 2 Ba at 2.75 Å
O ×2 at 0.9359 0.5000 0.6499; neighbours 1 Nb at 1.87 Å, 1 Mg at 2.01 Å, 2 Ba at 2.87 Å
O ×2 at 0.6581 0.5000 0.5432; neighbours 3 Nb at 2.00–2.36 Å
O ×2 at 0.8044 0.5000 0.6401; neighbours 2 Nb at 1.89–2.00 Å, 2 Ba at 2.92 Å
O ×2 at 0.5807 0.0000 0.6797; neighbours 2 Nb at 1.87–2.35 Å, 1 Mg at 1.92 Å
O ×2 at 0.6523 0.5000 0.8749; neighbours 3 Nb at 2.02–2.15 Å
O ×2 at 0.9426 0.5000 0.0405; neighbours 1 Nb at 1.90 Å, 4 Ba at 2.84–2.86 Å
Volume 362.5 Å³ per formula unit, formation energy -1510 kcal/mol

AgH6B11CBr6
Space group Pnma (No. 62), 100 atoms in the conventional cell
Cell: a = 11.712 Å, b = 10.934 Å, c = 12.698 Å
Ag ×4 at 0.0000 0.0000 0.0000; neighbours 6 Br at 2.77–2.92 Å
B ×8 at 0.4245 0.1688 0.0043; neighbours 1 H at 1.18 Å, 1 C at 1.70 Å, 4 B at 1.76–1.78 Å
B ×8 at 0.3620 0.1186 0.8839; neighbours 1 H at 1.18 Å, 1 C at 1.70 Å, 4 B at 1.76–1.78 Å
B ×4 at 0.3237 0.2500 0.8097; neighbours 1 H at 1.18 Å, 1 C at 1.70 Å, 4 B at 1.77 Å
B ×8 at 0.2815 0.1182 0.0014; neighbours 5 B at 1.76–1.79 Å, 1 Br at 1.96 Å
B ×8 at 0.2188 0.1689 0.8813; neighbours 5 B at 1.76–1.78 Å, 1 Br at 1.95 Å
B ×4 at 0.3199 0.2500 0.0773; neighbours 5 B at 1.77–1.79 Å, 1 Br at 1.94 Å
B ×4 at 0.1925 0.2500 0.0006; neighbours 5 B at 1.78 Å, 1 Br at 1.96 Å
H ×4 at 0.5214 0.2500 0.8539; neighbours 1 C at 1.08 Å
H ×8 at 0.5025 0.1150 0.0402; neighbours 1 B at 1.18 Å
H ×8 at 0.3972 0.0308 0.8408; neighbours 1 B at 1.18 Å
H ×4 at 0.3346 0.2500 0.7173; neighbours 1 B at 1.18 Å
C ×4 at 0.4385 0.2500 0.8910; neighbours 1 H at 1.08 Å, 5 B at 1.70 Å
Br ×8 at 0.2311 0.9652 0.0662; neighbours 1 B at 1.96 Å, 1 Ag at 2.86 Å
Br ×8 at 0.0972 0.0766 0.8122; neighbours 1 B at 1.95 Å, 1 Ag at 2.77 Å
Br ×4 at 0.3124 0.2500 0.2298; neighbours 1 B at 1.94 Å
Br ×4 at 0.0432 0.2500 0.0697; neighbours 1 B at 1.96 Å, 2 Ag at 2.92 Å
Volume 406.5 Å³ per formula unit, formation energy -196 kcal/mol

* * *

# Relaxed crystal structure (±5 kJ/mol per atom)

### Tc2GaSi
Space group Imm2 (No. 44), 8 atoms in the conventional cell
Cell: a = 2.964 Å, b = 7.428 Å, c = 5.109 Å
Ga ×2 at 0.5000 0.0000 0.6869
Si ×2 at 0.0000 0.0000 0.1517
Tc ×4 at 0.5000 0.2340 0.3307
Volume 56.2 Å³ per formula unit, formation energy -110 kJ/mol